Numbers of F neighbours of Sn, 292 sites with F alone (computed)

{"neighbours": "3", "share": "8%"}
{"neighbours": "4", "share": "33%"}
{"neighbours": "5", "share": "23%"}
{"neighbours": "6", "share": "32%"}
{"neighbours": "other", "share": "4%"}

* * *

Numbers of O neighbours of Sn, 5929 sites with O alone

neighbours	share
3	5%
4	6%
5	5%
6	81%
other	3%

* * *

Numbers of Se neighbours of Sn, 305 sites with Se alone

| neighbours | share |
| --- | --- |
| 4 | 65% |
| 6 | 21% |
| 5 | 8% |
| other | 6% |